## Relaxed crystal structures (calculated, from a machine-learned potential, ±0.03 eV per atom)

### BaMg14BiO16
Space group Pm (No. 6), 32 atoms in the conventional cell
Cell: a = 9.506 Å, b = 4.109 Å, c = 9.817 Å, β = 93.95 °
Ba ×1 at 0.9802 0.5000 0.0314; neighbours 8 O at 2.41–3.60 Å
Mg ×1 at 0.5313 0.5000 0.9680; neighbours 5 O at 2.00–2.13 Å
Mg ×1 at 0.0330 0.5000 0.4706; neighbours 6 O at 2.03–2.50 Å
Mg ×1 at 0.3008 0.0000 0.0323; neighbours 5 O at 2.01–2.13 Å
Mg ×1 at 0.7314 0.0000 0.9101; neighbours 5 O at 1.96–2.21 Å
Mg ×1 at 0.2483 0.0000 0.4174; neighbours 5 O at 2.02–2.30 Å
Mg ×1 at 0.8008 0.0000 0.5268; neighbours 5 O at 1.98–2.17 Å
Mg ×1 at 0.0469 0.0000 0.6963; neighbours 5 O at 2.01–2.11 Å
Mg ×1 at 0.4052 0.0000 0.7751; neighbours 5 O at 1.97–2.10 Å
Mg ×1 at 0.9070 0.0000 0.2727; neighbours 5 O at 1.96–2.25 Å
Mg ×1 at 0.5593 0.0000 0.1896; neighbours 5 O at 1.99–2.17 Å
Mg ×1 at 0.2179 0.5000 0.8287; neighbours 5 O at 1.95–2.06 Å
Mg ×1 at 0.8276 0.5000 0.7237; neighbours 5 O at 1.96–2.10 Å
Mg ×1 at 0.3460 0.5000 0.2351; neighbours 5 O at 2.04–2.11 Å
Mg ×1 at 0.7231 0.5000 0.3230; neighbours 5 O at 2.01–2.06 Å
Bi ×1 at 0.4975 0.5000 0.5527; neighbours 5 O at 2.28–2.82 Å
O ×1 at 0.0461 0.5000 0.7016; neighbours 5 Mg at 1.99–2.26 Å, 1 Ba at 3.34 Å
O ×1 at 0.4122 0.5000 0.7763; neighbours 4 Mg at 1.95–2.13 Å, 1 Bi at 2.39 Å
O ×1 at 0.9282 0.5000 0.2835; neighbours 4 Mg at 2.01–2.07 Å, 1 Ba at 2.56 Å
O ×1 at 0.5572 0.5000 0.1821; neighbours 5 Mg at 2.03–2.11 Å
O ×1 at 0.2079 0.0000 0.8406; neighbours 5 Mg at 2.01–2.06 Å, 2 Ba at 3.60 Å
O ×1 at 0.8388 0.0000 0.7320; neighbours 5 Mg at 2.02–2.08 Å
O ×1 at 0.3483 0.0000 0.2348; neighbours 5 Mg at 2.01–2.09 Å
O ×1 at 0.7123 0.0000 0.3383; neighbours 5 Mg at 1.98–2.06 Å
O ×1 at 0.8595 0.0000 0.0757; neighbours 2 Mg at 1.96 Å, 2 Ba at 2.41 Å
O ×1 at 0.5114 0.0000 0.9699; neighbours 6 Mg at 2.06–2.21 Å
O ×1 at 0.0206 0.0000 0.4815; neighbours 6 Mg at 2.06–2.30 Å
O ×1 at 0.3980 0.0000 0.5740; neighbours 2 Mg at 1.97–2.02 Å, 2 Bi at 2.28 Å
O ×1 at 0.2697 0.5000 0.0353; neighbours 4 Mg at 2.04–2.08 Å, 1 Ba at 2.75 Å
O ×1 at 0.7203 0.5000 0.8893; neighbours 4 Mg at 1.98–2.07 Å, 1 Ba at 2.75 Å
O ×1 at 0.2328 0.5000 0.4051; neighbours 4 Mg at 2.05–2.06 Å, 1 Bi at 2.82 Å
O ×1 at 0.7803 0.5000 0.5263; neighbours 5 Mg at 1.96–2.50 Å, 1 Bi at 2.72 Å
Volume 382.6 Å³ per formula unit, formation energy -87.75 eV per formula unit

### BaMg6BiO8
Space group Pm (No. 6), 16 atoms in the conventional cell
Cell: a = 4.246 Å, b = 4.246 Å, c = 11.240 Å, β = 90.16 °
Ba ×1 at 0.9971 0.0000 0.9455; neighbours 5 O at 2.74–2.84 Å
Mg ×1 at 0.0007 0.0000 0.4756; neighbours 6 O at 1.95–2.44 Å
Mg ×1 at 0.5008 0.5000 0.4792; neighbours 6 O at 2.06–2.16 Å
Mg ×1 at 0.5019 0.0000 0.6640; neighbours 5 O at 1.99–2.15 Å
Mg ×1 at 0.4993 0.0000 0.2873; neighbours 6 O at 2.11–2.24 Å
Mg ×1 at 0.0023 0.5000 0.6640; neighbours 5 O at 1.99–2.15 Å
Mg ×1 at 0.9993 0.5000 0.2873; neighbours 6 O at 2.11–2.24 Å
Bi ×1 at 0.4978 0.5000 0.0626; neighbours 5 O at 2.16–2.62 Å
O ×1 at 0.0022 0.0000 0.6925; neighbours 5 Mg at 2.15–2.44 Å, 1 Ba at 2.84 Å
O ×1 at 0.9994 0.0000 0.3021; neighbours 5 Mg at 1.95–2.13 Å
O ×1 at 0.5024 0.5000 0.6717; neighbours 5 Mg at 2.12–2.16 Å
O ×1 at 0.4994 0.5000 0.2957; neighbours 5 Mg at 2.06–2.13 Å, 1 Bi at 2.62 Å
O ×1 at 0.4978 0.0000 0.0995; neighbours 1 Mg at 2.11 Å, 2 Bi at 2.16 Å, 2 Ba at 2.74 Å
O ×1 at 0.5008 0.0000 0.4868; neighbours 6 Mg at 1.99–2.24 Å
O ×1 at 0.9980 0.5000 0.0995; neighbours 1 Mg at 2.11 Å, 2 Bi at 2.16 Å, 2 Ba at 2.74 Å
O ×1 at 0.0009 0.5000 0.4868; neighbours 6 Mg at 1.99–2.24 Å
Volume 202.6 Å³ per formula unit, formation energy -40.88 eV per formula unit


## Ba5MgBi3O11 polymorphs (±13 kJ/mol)

A) P1, 382.6 Å³ per formula unit, relative energy 33.6 kJ/mol
   Ba: 5 to 10 O at 2.48–3.60 Å
   Mg: 4 O at 1.95–2.03 Å
   Bi: 4 to 6 O at 2.02–2.55 Å
   O: 0 to 2 Bi at 2.02–2.55 Å, 2 to 5 Ba at 2.48–3.60 Å, 0 to 1 Mg at 1.95–2.03 Å

B) Pm, 406.8 Å³ per formula unit, relative energy 258.6 kJ/mol
   Ba: 6 O at 2.47–3.57 Å
   Mg: 4 O at 1.98–2.06 Å
   Bi: 4 to 6 O at 2.06–2.56 Å
   O: 0 to 1 Mg at 1.98–2.06 Å, 0 to 2 Bi at 2.06–2.56 Å, 2 to 5 Ba at 2.47–3.57 Å

C) P1, 357.9 Å³ per formula unit, relative energy 0.0 kJ/mol
   Ba: 7 to 8 O at 2.50–3.16 Å
   Mg: 5 O at 1.98–2.09 Å
   Bi: 4 to 6 O at 2.04–2.89 Å
   O: 0 to 1 Mg at 1.98–2.09 Å, 1 to 2 Bi at 2.04–2.89 Å, 2 to 5 Ba at 2.50–3.16 Å


## Li4Bi2C4SO16 polymorphs (±7 meV/atom)

1) P1, 305.6 Å³ per formula unit, relative energy 0 meV/atom; a = 9.200 Å, b = 9.239 Å, c = 9.446 Å, α = 62.9 °, β = 64.0 °, γ = 63.5 °
   Li: 4 to 6 O at 1.90–2.32 Å
   Bi: 7 to 8 O at 2.22–2.85 Å
   C: 3 O at 1.25–1.32 Å
   S: 4 O at 1.45–1.49 Å
   O: 0 to 1 S at 1.45–1.49 Å, 0 to 3 Li at 1.90–2.32 Å, 0 to 1 C at 1.25–1.32 Å, 0 to 2 Bi at 2.22–2.85 Å
2) P1, 318.1 Å³ per formula unit, relative energy 25 meV/atom; a = 8.671 Å, b = 9.588 Å, c = 9.632 Å, α = 117.4 °, β = 93.0 °, γ = 111.7 °
   Li: 4 to 5 O at 1.84–2.42 Å
   Bi: 7 to 8 O at 2.21–2.89 Å
   C: 3 O at 1.24–1.31 Å
   S: 4 O at 1.45–1.50 Å
   O: 0 to 1 C at 1.24–1.31 Å, 0 to 3 Li at 1.84–2.42 Å, 0 to 2 Bi at 2.21–2.89 Å, 0 to 1 S at 1.45–1.50 Å


## Bi2CO5 polymorphs (±5 kJ/mol)

a) Cmc2_1, 101.1 Å³ per formula unit, relative energy 0.0 kJ/mol; a = 13.559 Å, b = 5.474 Å, c = 5.447 Å
   Bi (0.842, 0.256, 0.010): 7 O at 2.24–2.91 Å
   C (0.000, 0.247, 0.520): 3 O at 1.27–1.29 Å
   O (0.083, 0.329, 0.435): 1 C at 1.29 Å, 2 Bi at 2.53–2.56 Å
   O (0.000, 0.911, 0.190): 1 C at 1.27 Å, 2 Bi at 2.91 Å
   O (0.750, 0.004, 0.245): 4 Bi at 2.24–2.38 Å
b) Fmm2, 103.7 Å³ per formula unit, relative energy 27.8 kJ/mol; a = 5.394 Å, b = 13.924 Å, c = 5.524 Å
   Bi (0.000, 0.839, 0.006): 6 O at 2.28–2.62 Å
   C (0.000, 0.500, 0.047): 3 O at 1.28 Å
   O (0.000, 0.500, 0.279): 1 C at 1.28 Å, 2 Bi at 2.57 Å
   O (0.000, 0.582, 0.936): 1 C at 1.29 Å, 1 Bi at 2.62 Å
   O (0.750, 0.750, 0.254): 4 Bi at 2.28–2.30 Å
c) Imm2, 103.8 Å³ per formula unit, relative energy 43.4 kJ/mol; a = 3.620 Å, b = 13.196 Å, c = 4.344 Å
   Bi (0.500, 0.842, 0.980): 8 O at 2.20–2.91 Å
   C (0.000, 0.000, 0.488): 3 O at 1.27–1.29 Å
   O (0.000, 0.086, 0.631): 1 C at 1.29 Å, 2 Bi at 2.54 Å
   O (0.000, 0.000, 0.196): 1 C at 1.27 Å, 4 Bi at 2.91 Å
   O (0.000, 0.745, 0.048): 4 Bi at 2.20–2.72 Å


## Na4Bi2C4SO16 polymorphs (±17 kJ/mol)

1) P1, 351.9 Å³ per formula unit, energy above the lowest 24.6 kJ/mol; a = 9.954 Å, b = 10.006 Å, c = 16.958 Å, α = 89.6 °, β = 74.0 °, γ = 61.2 °
   Na: 4 to 7 O at 2.19–3.05 Å
   Bi: 5 to 8 O at 2.14–2.88 Å
   C: 3 O at 1.24–1.33 Å
   S: 4 O at 1.46–1.48 Å
   O: 0 to 1 C at 1.24–1.33 Å, 0 to 3 Na at 2.19–3.05 Å, 0 to 2 Bi at 2.14–2.88 Å, 0 to 1 S at 1.46–1.48 Å

2) F222, 372.1 Å³ per formula unit, energy above the lowest 174.8 kJ/mol; a = 14.243 Å, b = 14.345 Å, c = 14.569 Å
   Na: 6 O at 2.24–2.64 Å
   Bi: 6 O at 2.28–2.51 Å
   C: 3 O at 1.27–1.30 Å
   S: 4 O at 1.48 Å
   O: 0 to 1 C at 1.27–1.30 Å, 0 to 1 Bi at 2.28–2.51 Å, 1 to 3 Na at 2.24–2.64 Å, 0 to 1 S at 1.48 Å

3) P1, 349.6 Å³ per formula unit, energy above the lowest 0.0 kJ/mol; a = 9.518 Å, b = 9.742 Å, c = 9.978 Å, α = 62.3 °, β = 64.2 °, γ = 62.8 °
   Na: 5 to 8 O at 2.20–3.02 Å
   Bi: 7 to 8 O at 2.23–2.91 Å
   C: 3 O at 1.24–1.31 Å
   S: 4 O at 1.47–1.48 Å
   O: 0 to 1 C at 1.24–1.31 Å, 0 to 2 Bi at 2.23–2.91 Å, 0 to 3 Na at 2.20–3.02 Å, 0 to 1 S at 1.47–1.48 Å


## Li2BiCPO7 polymorphs (±8 kJ/mol)

A) P2_1, 145.4 Å³ per formula unit, energy above the lowest 2.7 kJ/mol
   Li: 4 O at 1.90–2.20 Å
   Bi: 7 O at 2.26–2.90 Å
   P: 4 O at 1.53 Å
   C: 3 O at 1.26–1.31 Å
   O: 0 to 1 C at 1.26–1.31 Å, 0 to 2 Li at 1.90–2.20 Å, 0 to 2 Bi at 2.26–2.90 Å, 0 to 1 P at 1.53 Å
B) P-1, 151.2 Å³ per formula unit, energy above the lowest 0.0 kJ/mol
   Li: 4 O at 1.92–2.04 Å
   Bi: 6 O at 2.20–2.83 Å
   P: 4 O at 1.51–1.57 Å
   C: 3 O at 1.24–1.31 Å
   O: 0 to 1 C at 1.24–1.31 Å, 0 to 2 Li at 1.92–2.04 Å, 0 to 2 Bi at 2.20–2.83 Å, 0 to 1 P at 1.51–1.57 Å